Relaxed crystal structure (computed, from a machine-learned potential, ±0.03 eV/atom)

### Li5Cr2Fe3P6O24
Space group P1 (No. 1), 40 atoms in the conventional cell
Cell: a = 8.187 Å, b = 8.280 Å, c = 8.560 Å, α = 116.00 °, β = 94.27 °, γ = 117.11 °
Li ×1 at 0.3613 0.1006 0.8788; neighbours 5 O at 1.97–2.22 Å
Li ×1 at 0.6640 0.9366 0.1307; neighbours 5 O at 1.90–2.23 Å
Li ×1 at 0.8223 0.1766 0.8423; neighbours 4 O at 1.89–2.44 Å
Li ×1 at 0.2307 0.4667 0.3657; neighbours 4 O at 1.88–2.16 Å
Li ×1 at 0.8644 0.3600 0.2071; neighbours 5 O at 1.93–2.47 Å
Cr ×1 at 0.9987 0.9950 0.9987; neighbours 6 O at 2.04–2.42 Å
Cr ×1 at 0.4911 0.9925 0.4836; neighbours 4 O at 2.01–2.08 Å
Fe ×1 at 0.1200 0.6667 0.8193; neighbours 5 O at 1.90–2.00 Å
Fe ×1 at 0.3529 0.2946 0.6445; neighbours 6 O at 1.90–2.11 Å
Fe ×1 at 0.6606 0.6981 0.3299; neighbours 6 O at 1.88–2.54 Å
P ×1 at 0.4684 0.2129 0.2570; neighbours 4 O at 1.50–1.56 Å
P ×1 at 0.7602 0.5414 0.9602; neighbours 4 O at 1.51–1.56 Å
P ×1 at 0.0814 0.7930 0.5355; neighbours 4 O at 1.50–1.58 Å
P ×1 at 0.9362 0.1995 0.4669; neighbours 4 O at 1.51–1.58 Å
P ×1 at 0.2459 0.4460 0.0198; neighbours 4 O at 1.52–1.55 Å
P ×1 at 0.5204 0.7823 0.7383; neighbours 4 O at 1.53–1.56 Å
O ×1 at 0.4016 0.5380 0.6183; neighbours 1 P at 1.53 Å, 1 Fe at 1.99 Å, 1 Li at 2.16 Å
O ×1 at 0.0814 0.1863 0.5718; neighbours 1 P at 1.51 Å, 1 Fe at 1.90 Å
O ×1 at 0.2842 0.0963 0.0904; neighbours 1 P at 1.54 Å, 1 Li at 1.97 Å, 1 Cr at 2.04 Å
O ×1 at 0.3338 0.3365 0.8965; neighbours 1 P at 1.52 Å, 1 Li at 2.01 Å, 1 Fe at 2.06 Å
O ×1 at 0.6118 0.1549 0.1973; neighbours 1 P at 1.50 Å, 2 Li at 1.90–1.95 Å
O ×1 at 0.4064 0.1484 0.3990; neighbours 1 P at 1.56 Å, 1 Cr at 2.06 Å, 1 Fe at 2.11 Å
O ×1 at 0.9569 0.7163 0.9697; neighbours 1 P at 1.56 Å, 1 Fe at 1.98 Å, 1 Cr at 2.07 Å
O ×1 at 0.6219 0.4124 0.7612; neighbours 1 P at 1.53 Å, 1 Fe at 1.91 Å
O ×1 at 0.9343 0.3949 0.6028; neighbours 1 P at 1.53 Å, 1 Fe at 1.90 Å
O ×1 at 0.2865 0.0004 0.5981; neighbours 1 P at 1.58 Å, 1 Cr at 2.01 Å, 1 Fe at 2.07 Å, 1 Li at 2.10 Å
O ×1 at 0.9729 0.1932 0.2931; neighbours 1 P at 1.52 Å, 3 Li at 2.05–2.27 Å, 1 Cr at 2.42 Å
O ×1 at 0.2109 0.5771 0.9574; neighbours 1 P at 1.52 Å, 1 Fe at 1.91 Å
O ×1 at 0.7801 0.3900 0.0013; neighbours 1 P at 1.51 Å, 2 Li at 1.90–2.00 Å
O ×1 at 0.0562 0.8172 0.7203; neighbours 1 P at 1.55 Å, 1 Fe at 2.00 Å, 1 Li at 2.22 Å, 1 Cr at 2.41 Å
O ×1 at 0.7237 0.0002 0.4011; neighbours 1 P at 1.58 Å, 1 Cr at 2.06 Å, 1 Fe at 2.08 Å, 1 Li at 2.10 Å
O ×1 at 0.0957 0.6063 0.4160; neighbours 1 P at 1.50 Å, 2 Li at 1.88–1.93 Å
O ×1 at 0.3809 0.6002 0.2255; neighbours 1 P at 1.55 Å, 1 Fe at 2.02 Å, 1 Li at 2.08 Å
O ×1 at 0.0543 0.2705 0.0114; neighbours 1 P at 1.55 Å, 2 Li at 1.89–2.47 Å, 1 Cr at 2.06 Å
O ×1 at 0.5881 0.8792 0.6175; neighbours 1 P at 1.56 Å, 1 Cr at 2.08 Å, 1 Li at 2.11 Å, 1 Fe at 2.54 Å
O ×1 at 0.3838 0.8464 0.8196; neighbours 1 P at 1.53 Å, 1 Fe at 1.99 Å, 1 Li at 2.04 Å
O ×1 at 0.6970 0.6730 0.1011; neighbours 1 P at 1.54 Å, 1 Fe at 1.94 Å, 1 Li at 2.23 Å
O ×1 at 0.7050 0.8823 0.8942; neighbours 1 P at 1.53 Å, 2 Li at 1.96–2.44 Å, 1 Cr at 2.09 Å
O ×1 at 0.9189 0.7869 0.4326; neighbours 1 P at 1.51 Å, 1 Fe at 1.88 Å
O ×1 at 0.5587 0.4536 0.3482; neighbours 1 P at 1.53 Å, 1 Fe at 1.89 Å
Volume 436.1 Å³ per formula unit, formation energy -2.364 eV/atom

Relaxed crystal structures (±5 kJ/mol per atom)

### TbPt3
Space group Pm-3m (No. 221), 4 atoms in the conventional cell
Cell: a = 4.073 Å
Tb ×1 at 0.0000 0.0000 0.0000; neighbours 12 Pt at 2.88 Å, 6 Tb at 4.07 Å
Pt ×3 at 0.5000 0.5000 0.0000; neighbours 8 Pt at 2.88 Å, 4 Tb at 2.88 Å
Volume 67.6 Å³ per formula unit, formation energy -378 kJ/mol

---

### MgZn2Ti2O6
Space group P-1 (No. 2), 11 atoms in the conventional cell
Cell: a = 5.158 Å, b = 5.444 Å, c = 5.554 Å, α = 73.57 °, β = 70.86 °, γ = 76.68 °
Mg ×1 at 0.5000 0.0000 0.5000; neighbours 6 O at 1.95–2.19 Å
Ti ×2 at 0.7991 0.8919 0.0466; neighbours 5 O at 1.92–2.20 Å, 1 Ti at 2.45 Å
Zn ×2 at 0.8651 0.3105 0.4831; neighbours 4 O at 1.93–2.05 Å
O ×2 at 0.8066 0.6845 0.3950; neighbours 2 Zn at 1.93–2.03 Å, 1 Ti at 1.95 Å, 1 Mg at 2.12 Å
O ×2 at 0.1785 0.8079 0.8186; neighbours 2 Ti at 1.98–2.02 Å, 1 Zn at 2.05 Å, 1 Mg at 2.19 Å
O ×2 at 0.6485 0.0591 0.7564; neighbours 2 Ti at 1.92–2.20 Å, 1 Mg at 1.95 Å, 1 Zn at 1.96 Å
Volume 139.7 Å³ per formula unit, formation energy -2543 kJ/mol